Crystal structures (computed, ±1.2 kcal/mol per atom)

Pr2Nb2S7O30
Space group P2_1 (No. 4), 82 atoms in the conventional cell
Cell: a = 7.123 Å, b = 12.805 Å, c = 12.923 Å, β = 90.82 °
Pr ×2 at 0.5844 0.8070 0.0425
Pr ×2 at 0.3955 0.7012 0.5631
Nb ×2 at 0.9686 0.6381 0.8832
Nb ×2 at 0.0094 0.8632 0.3855
S ×2 at 0.3435 0.5034 0.7615
S ×2 at 0.9009 0.3729 0.8722
S ×2 at 0.1157 0.1189 0.3732
S ×2 at 0.2757 0.5658 0.0721
S ×2 at 0.6917 0.9356 0.5665
S ×2 at 0.6860 0.6852 0.3107
S ×2 at 0.2755 0.8276 0.8195
O ×2 at 0.7762 0.6894 0.9458
O ×2 at 0.1902 0.7960 0.4456
O ×2 at 0.4557 0.5704 0.6961
O ×2 at 0.5378 0.9409 0.1694
O ×2 at 0.2181 0.5683 0.8247
O ×2 at 0.7741 0.9333 0.3026
O ×2 at 0.0848 0.3419 0.9088
O ×2 at 0.9312 0.1498 0.4045
O ×2 at 0.7510 0.3202 0.9255
O ×2 at 0.2649 0.1700 0.4301
O ×2 at 0.8753 0.4875 0.8857
O ×2 at 0.1383 0.0037 0.3857
O ×2 at 0.1198 0.8497 0.2402
O ×2 at 0.8589 0.6416 0.7392
O ×2 at 0.4398 0.6258 0.0412
O ×2 at 0.5366 0.8683 0.5335
O ×2 at 0.5278 0.7124 0.3756
O ×2 at 0.4354 0.7871 0.8797
O ×2 at 0.2949 0.4555 0.0571
O ×2 at 0.6623 0.0415 0.5281
O ×2 at 0.6617 0.7124 0.2038
O ×2 at 0.2919 0.7959 0.7116
O ×2 at 0.2780 0.5958 0.1845
O ×2 at 0.7421 0.9279 0.6729
O ×2 at 0.6822 0.5694 0.3283
O ×2 at 0.2367 0.9351 0.8359
O ×2 at 0.1005 0.6053 0.0242
O ×2 at 0.8647 0.8936 0.5042
O ×2 at 0.8656 0.7265 0.3521
O ×2 at 0.1022 0.7656 0.8615
Volume 589.3 Å³ per formula unit, formation energy -1856 kcal/mol

Ag2Cr3NbS8
Space group P222_1 (No. 17), 28 atoms in the conventional cell
Cell: a = 7.185 Å, b = 7.261 Å, c = 10.155 Å
Nb ×2 at 0.5000 0.2210 0.2500
Cr ×2 at 0.0000 0.2511 0.2500
Cr ×2 at 0.7404 0.0000 0.5000
Cr ×2 at 0.7445 0.5000 0.5000
Ag ×4 at 0.7682 0.2642 0.8786
S ×4 at 0.9586 0.2478 0.4843
S ×4 at 0.7581 0.0134 0.2614
S ×4 at 0.5180 0.2515 0.4896
S ×4 at 0.7488 0.5316 0.7366
Volume 264.9 Å³ per formula unit, formation energy -246 kcal/mol

Li4Mn3Fe3W2O16
Space group P1 (No. 1), 28 atoms in the conventional cell
Cell: a = 5.909 Å, b = 5.915 Å, c = 9.642 Å, α = 90.42 °, β = 90.79 °, γ = 119.61 °
Li ×1 at 0.6786 0.3309 0.0898
Li ×1 at 0.9992 0.0038 0.0146
Li ×1 at 0.9970 0.0042 0.5158
Li ×1 at 0.3331 0.6748 0.5915
Mn ×1 at 0.3440 0.1767 0.7870
Mn ×1 at 0.1652 0.8268 0.2837
Mn ×1 at 0.1780 0.3456 0.2863
Fe ×1 at 0.8326 0.6538 0.7827
Fe ×1 at 0.8242 0.1650 0.7815
Fe ×1 at 0.6542 0.8309 0.2809
W ×1 at 0.6618 0.3438 0.5110
W ×1 at 0.3442 0.6627 0.0097
O ×1 at 0.8146 0.6513 0.4132
O ×1 at 0.9568 0.4834 0.6462
O ×1 at 0.6632 0.3317 0.8881
O ×1 at 0.0087 0.9991 0.7033
O ×1 at 0.9934 0.0160 0.2019
O ×1 at 0.7984 0.1610 0.4198
O ×1 at 0.5313 0.5018 0.6496
O ×1 at 0.4981 0.0487 0.6513
O ×1 at 0.6509 0.8159 0.9092
O ×1 at 0.3355 0.1926 0.4159
O ×1 at 0.4873 0.9564 0.1426
O ×1 at 0.5055 0.5305 0.1475
O ×1 at 0.3411 0.6589 0.3894
O ×1 at 0.1599 0.8003 0.9192
O ×1 at 0.0520 0.4967 0.1479
O ×1 at 0.1911 0.3371 0.9123
Volume 292.9 Å³ per formula unit, formation energy -1341 kcal/mol

CrMnB2
Space group Amm2 (No. 38), 8 atoms in the conventional cell
Cell: a = 2.929 Å, b = 2.984 Å, c = 7.752 Å
Mn ×2 at 0.5000 0.5000 0.6433
Cr ×2 at 0.0000 0.0000 0.8562
B ×2 at 0.0000 0.0000 0.5658
B ×2 at 0.5000 0.5000 0.9345
Volume 33.9 Å³ per formula unit, formation energy -40 kcal/mol

La4MnS6O
Space group P6_3mc (No. 186), 24 atoms in the conventional cell
Cell: a = 9.444 Å, c = 6.798 Å
La ×2 at 0.3333 0.6667 0.2146
La ×6 at 0.8024 0.6048 0.1825
Mn ×2 at 0.0000 0.0000 0.0016
S ×6 at 0.0586 0.5293 0.9604
S ×6 at 0.1242 0.2485 0.2806
O ×2 at 0.6667 0.3333 0.0608
Volume 262.6 Å³ per formula unit, formation energy -682 kcal/mol

Tl2Ni2Mo3O12
Space group P2_13 (No. 198), 76 atoms in the conventional cell
Cell: a = 10.605 Å
Tl ×4 at 0.0531 0.0531 0.0531
Tl ×4 at 0.8270 0.8270 0.8270
Ni ×4 at 0.3383 0.3383 0.3383
Ni ×4 at 0.6135 0.6135 0.6135
Mo ×12 at 0.0290 0.1989 0.3794
O ×12 at 0.0157 0.0409 0.3248
O ×12 at 0.2749 0.4718 0.4586
O ×12 at 0.0510 0.7946 0.2307
O ×12 at 0.1880 0.2399 0.3968
Volume 298.1 Å³ per formula unit, formation energy -734 kcal/mol